# Crystal structures (calculated, from a machine-learned potential, ±0.07 eV per atom)

### Ir6B2Sn5
Space group P-62m (No. 189), 13 atoms in the conventional cell
Cell: a = 6.599 Å, c = 5.582 Å
Sn ×2; neighbours 6 Ir at 2.85 Å, 6 Sn at 3.44 Å
Sn ×3; neighbours 1 B at 2.66 Å, 6 Ir at 2.67–2.73 Å, 4 Sn at 3.44 Å
B ×1; neighbours 6 Ir at 2.17 Å
B ×1; neighbours 6 Ir at 2.20 Å, 3 Sn at 2.66 Å
Ir ×6; neighbours 2 B at 2.17–2.20 Å, 5 Sn at 2.67–2.85 Å, 4 Ir at 2.74–2.92 Å
Volume 210.5 Å³ per formula unit, formation energy -3.56 eV per formula unit

---

### SrIr2B2
Space group Fddd (No. 70), 40 atoms in the conventional cell
Cell: a = 6.022 Å, b = 9.376 Å, c = 10.703 Å
Sr ×8; neighbours 10 B at 3.05–3.43 Å, 10 Ir at 3.07–3.96 Å, 4 Sr at 3.86 Å
B ×16; neighbours 4 Ir at 2.10–2.15 Å, 5 Sr at 3.05–3.43 Å
Ir ×16; neighbours 4 B at 2.10–2.15 Å, 3 Ir at 2.78 Å, 5 Sr at 3.07–3.96 Å
Volume 75.5 Å³ per formula unit, formation energy -2.80 eV per formula unit

---

### TbIr2B2
Space group I4_1/amd (No. 141), 40 atoms in the conventional cell
Cell: a = 6.423 Å, c = 13.703 Å
Tb ×8; neighbours 4 B at 2.80 Å, 8 Ir at 2.99–3.48 Å, 6 Tb at 3.21–4.11 Å
B ×16; neighbours 1 B at 1.86 Å, 5 Ir at 2.13–2.35 Å, 2 Tb at 2.80 Å
Ir ×16; neighbours 5 B at 2.13–2.35 Å, 4 Ir at 2.66–2.75 Å, 4 Tb at 2.99–3.48 Å
Volume 70.7 Å³ per formula unit, formation energy -1.80 eV per formula unit

---

### TbIr4B4
Space group P4_2/n (No. 86), 18 atoms in the conventional cell
Cell: a = 7.573 Å, c = 3.946 Å
Tb ×2; neighbours 12 B at 2.86–3.41 Å, 12 Ir at 3.12–3.63 Å, 2 Tb at 3.95 Å
B ×8; neighbours 1 B at 1.83 Å, 4 Ir at 2.08–2.16 Å, 3 Tb at 2.86–3.41 Å
Ir ×8; neighbours 4 B at 2.08–2.16 Å, 6 Ir at 2.76–2.92 Å, 3 Tb at 3.12–3.63 Å
Volume 113.1 Å³ per formula unit, formation energy -4.60 eV per formula unit

---

### TbIr2B2
Space group Fddd (No. 70), 40 atoms in the conventional cell
Cell: a = 5.805 Å, b = 9.232 Å, c = 10.753 Å
Tb ×8; neighbours 10 B at 2.94–3.35 Å, 10 Ir at 3.03–4.01 Å, 4 Tb at 3.83 Å
B ×16; neighbours 4 Ir at 2.06–2.16 Å, 5 Tb at 2.94–3.35 Å
Ir ×16; neighbours 4 B at 2.06–2.16 Å, 3 Ir at 2.73 Å, 5 Tb at 3.03–4.01 Å
Volume 72.0 Å³ per formula unit, formation energy -3.54 eV per formula unit

---

### ThIr4B4
Space group P4_2/n (No. 86), 18 atoms in the conventional cell
Cell: a = 7.680 Å, c = 3.933 Å
Th ×2; neighbours 12 B at 2.91–3.43 Å, 12 Ir at 3.12–3.62 Å, 2 Th at 3.93 Å
B ×8; neighbours 1 B at 1.85 Å, 4 Ir at 2.08–2.16 Å, 3 Th at 2.91–3.43 Å
Ir ×8; neighbours 4 B at 2.08–2.16 Å, 6 Ir at 2.80–3.00 Å, 3 Th at 3.12–3.62 Å
Volume 116.0 Å³ per formula unit, formation energy -4.70 eV per formula unit

---

### TmIr4B4
Space group P4_2/nmc (No. 137), 18 atoms in the conventional cell
Cell: a = 5.349 Å, c = 7.377 Å
Tm ×2; neighbours 12 Ir at 2.94–3.18 Å, 12 B at 3.05–3.10 Å
B ×8; neighbours 1 B at 1.85 Å, 5 Ir at 2.20–2.23 Å, 3 Tm at 3.05–3.10 Å
Ir ×8; neighbours 5 B at 2.20–2.23 Å, 6 Ir at 2.67–3.10 Å, 3 Tm at 2.94–3.18 Å
Volume 105.6 Å³ per formula unit, formation energy -4.12 eV per formula unit

---

### TmIr3B2
Space group P6/mmm (No. 191), 6 atoms in the conventional cell
Cell: a = 5.415 Å, c = 3.093 Å
Tm ×1; neighbours 2 Tm at 3.09 Å, 12 Ir at 3.12 Å, 6 B at 3.13 Å
B ×2; neighbours 6 Ir at 2.20 Å, 3 Tm at 3.13 Å
Ir ×3; neighbours 4 B at 2.20 Å, 6 Ir at 2.71–3.09 Å, 4 Tm at 3.12 Å
Volume 78.6 Å³ per formula unit, formation energy -3.93 eV per formula unit